Li3Fe2C2P2O14 polymorphs (calculated, ±4 kcal/mol)

1) Pc, 260.2 Å³ per formula unit, relative energy 4.4 kcal/mol; a = 9.254 Å, b = 6.344 Å, c = 10.029 Å, β = 117.9 °
   Li: 4 O at 1.89–2.19 Å
   Fe: 6 O at 1.84–2.11 Å
   P: 4 O at 1.50–1.56 Å
   C: 3 O at 1.22–1.33 Å
   O: 0 to 1 C at 1.22–1.33 Å, 0 to 2 Li at 1.89–2.19 Å, 0 to 1 Fe at 1.84–2.11 Å, 0 to 1 P at 1.50–1.56 Å
2) P1, 260.8 Å³ per formula unit, relative energy 4.2 kcal/mol; a = 5.018 Å, b = 6.360 Å, c = 8.203 Å, α = 89.6 °, β = 85.0 °, γ = 89.1 °
   Li: 4 to 5 O at 1.89–2.45 Å
   Fe: 6 O at 1.83–2.11 Å
   P: 4 O at 1.50–1.56 Å
   C: 3 O at 1.22–1.33 Å
   O: 0 to 1 C at 1.22–1.33 Å, 0 to 2 Li at 1.89–2.45 Å, 0 to 1 Fe at 1.83–2.11 Å, 0 to 1 P at 1.50–1.56 Å
3) P2_1, 258.9 Å³ per formula unit, relative energy 3.4 kcal/mol; a = 9.229 Å, b = 6.335 Å, c = 9.917 Å, β = 116.7 °
   Li: 4 to 5 O at 1.89–2.32 Å
   Fe: 6 O at 1.80–2.13 Å
   P: 4 O at 1.51–1.56 Å
   C: 3 O at 1.21–1.33 Å
   O: 0 to 1 C at 1.21–1.33 Å, 0 to 2 Li at 1.89–2.32 Å, 0 to 1 Fe at 1.80–2.13 Å, 0 to 1 P at 1.51–1.56 Å
4) P-1, 260.2 Å³ per formula unit, relative energy 3.0 kcal/mol; a = 6.341 Å, b = 9.245 Å, c = 9.964 Å, α = 116.9 °, β = 90.8 °, γ = 91.0 °
   Li: 4 O at 1.90–2.25 Å
   Fe: 6 O at 1.80–2.14 Å
   P: 4 O at 1.51–1.56 Å
   C: 3 O at 1.22–1.33 Å
   O: 0 to 1 C at 1.22–1.33 Å, 0 to 2 Li at 1.90–2.25 Å, 0 to 1 Fe at 1.80–2.14 Å, 0 to 1 P at 1.51–1.56 Å
5) P1, 259.1 Å³ per formula unit, relative energy 2.8 kcal/mol; a = 7.929 Å, b = 8.190 Å, c = 9.219 Å, α = 107.6 °, β = 105.3 °, γ = 103.3 °
   Li: 4 O at 1.88–2.23 Å
   Fe: 6 O at 1.81–2.13 Å
   P: 4 O at 1.49–1.57 Å
   C: 3 O at 1.22–1.33 Å
   O: 0 to 1 C at 1.22–1.33 Å, 0 to 2 Li at 1.88–2.23 Å, 0 to 1 Fe at 1.81–2.13 Å, 0 to 1 P at 1.49–1.57 Å
6) P-1, 259.0 Å³ per formula unit, relative energy 0.0 kcal/mol; a = 7.973 Å, b = 8.133 Å, c = 8.276 Å, α = 92.9 °, β = 94.5 °, γ = 103.9 °
   Li: 4 to 5 O at 1.90–2.46 Å
   Fe: 6 O at 1.84–2.11 Å
   P: 4 O at 1.50–1.55 Å
   C: 3 O at 1.22–1.32 Å
   O: 0 to 1 C at 1.22–1.32 Å, 0 to 2 Li at 1.90–2.46 Å, 0 to 1 Fe at 1.84–2.11 Å, 0 to 1 P at 1.50–1.55 Å
7) P-1, 259.6 Å³ per formula unit, relative energy 2.5 kcal/mol; a = 5.051 Å, b = 8.141 Å, c = 12.668 Å, α = 88.3 °, β = 88.1 °, γ = 86.0 °
   Li: 4 to 5 O at 1.85–2.39 Å
   Fe: 6 O at 1.85–2.13 Å
   P: 4 O at 1.51–1.56 Å
   C: 3 O at 1.22–1.32 Å
   O: 0 to 1 C at 1.22–1.32 Å, 0 to 2 Li at 1.85–2.39 Å, 0 to 1 Fe at 1.85–2.13 Å, 0 to 1 P at 1.51–1.56 Å
8) P1, 259.8 Å³ per formula unit, relative energy 2.2 kcal/mol; a = 8.022 Å, b = 8.139 Å, c = 8.221 Å, α = 93.2 °, β = 93.8 °, γ = 103.5 °
   Li: 4 to 5 O at 1.88–2.45 Å
   Fe: 6 O at 1.83–2.13 Å
   P: 4 O at 1.50–1.55 Å
   C: 3 O at 1.22–1.33 Å
   O: 0 to 1 C at 1.22–1.33 Å, 0 to 2 Li at 1.88–2.45 Å, 0 to 1 Fe at 1.83–2.13 Å, 0 to 1 P at 1.50–1.55 Å